# Polymorphs of AgCu6VMo5O24 (calculated, ±7 meV/atom)

A) P1, 511.9 Å³ per formula unit, relative energy 0 meV/atom; a = 6.759 Å, b = 8.461 Å, c = 9.777 Å, α = 102.6 °, β = 103.7 °, γ = 101.2 °
   V: 4 O at 1.62–1.81 Å
   Cu: 5 to 6 O at 1.90–2.47 Å
   Ag: 5 O at 2.26–2.67 Å
   Mo: 4 O at 1.70–1.87 Å
   O: 0 to 1 Mo at 1.70–1.87 Å, 0 to 2 Cu at 1.90–2.47 Å, 0 to 1 Ag at 2.26–2.67 Å, 0 to 1 V at 1.62–1.81 Å

B) P1, 472.6 Å³ per formula unit, relative energy 304 meV/atom; a = 8.021 Å, b = 8.231 Å, c = 9.029 Å, α = 116.5 °, β = 92.6 °, γ = 113.2 °
   V: 4 O at 1.69–1.79 Å
   Cu: 2 to 4 O at 1.81–2.27 Å
   Ag: 4 O at 2.31–2.55 Å
   Mo: 5 to 7 O at 1.72–2.75 Å
   O: 0 to 1 V at 1.69–1.79 Å, 0 to 2 Mo at 1.72–2.75 Å, 0 to 1 Ag at 2.31–2.55 Å, 0 to 2 Cu at 1.81–2.27 Å, 0 to 1 O at 1.47–1.49 Å


# Polymorphs of AgCuPO4

1) Pbca, 83.2 Å³ per formula unit, energy above the lowest 3 meV/atom; a = 5.674 Å, b = 7.486 Å, c = 15.661 Å
   Cu (0.886, 0.823, 0.973): 5 O at 1.91–2.13 Å
   Ag (0.140, 0.827, 0.216): 5 O at 2.32–2.67 Å
   P (0.403, 0.974, 0.889): 4 O at 1.52–1.56 Å
   O (0.446, 0.327, 0.566): 1 P at 1.56 Å, 2 Cu at 1.98–2.07 Å, 1 Ag at 2.67 Å
   O (0.173, 0.994, 0.942): 1 P at 1.55 Å, 2 Cu at 1.94–2.13 Å
   O (0.961, 0.849, 0.387): 1 P at 1.54 Å, 1 Cu at 1.91 Å, 1 Ag at 2.44 Å
   O (0.352, 0.584, 0.298): 1 P at 1.52 Å, 3 Ag at 2.32–2.53 Å

2) P2_1/c, 80.4 Å³ per formula unit, energy above the lowest 0 meV/atom; a = 7.781 Å, b = 5.600 Å, c = 7.481 Å, β = 99.1 °
   Cu (0.413, 0.380, 0.144): 4 O at 1.90–2.00 Å
   Ag (0.070, 0.390, 0.807): 5 O at 2.33–2.60 Å
   P (0.726, 0.384, 0.508): 4 O at 1.52–1.57 Å
   O (0.681, 0.556, 0.345): 1 P at 1.55 Å, 1 Cu at 1.96 Å, 1 Ag at 2.41 Å
   O (0.728, 0.518, 0.686): 1 P at 1.53 Å, 1 Cu at 1.90 Å, 1 Ag at 2.60 Å
   O (0.899, 0.260, 0.510): 1 P at 1.52 Å, 3 Ag at 2.33–2.51 Å
   O (0.576, 0.193, 0.483): 1 P at 1.57 Å, 2 Cu at 1.93–2.00 Å


# Polymorphs of AgGaO2 (±3 kJ/mol)

1) R-3m, 47.2 Å³ per formula unit, energy above the lowest 0.0 kJ/mol; a = 2.977 Å, c = 18.458 Å
   Ga (0.333, 0.667, 0.167): 6 O at 1.99 Å
   Ag (0.000, 0.000, 0.000): 2 O at 2.08 Å
   O (0.000, 0.000, 0.113): 3 Ga at 1.99 Å, 1 Ag at 2.08 Å

2) Pna2_1, 53.9 Å³ per formula unit, energy above the lowest 25.5 kJ/mol; a = 5.549 Å, b = 7.116 Å, c = 5.457 Å
   Ga (0.561, 0.375, 0.001): 4 O at 1.83 Å
   Ag (0.948, 0.376, 0.494): 4 O at 2.31–2.45 Å
   O (0.121, 0.668, 0.421): 2 Ga at 1.84 Å, 2 Ag at 2.33–2.38 Å
   O (0.040, 0.084, 0.333): 2 Ga at 1.83 Å, 2 Ag at 2.31–2.45 Å

3) R3m, 45.6 Å³ per formula unit, energy above the lowest 29.4 kJ/mol; a = 2.952 Å, c = 18.128 Å
   Ga (0.333, 0.667, 0.665): 6 O at 1.96–2.02 Å
   Ag (0.667, 0.333, 0.493): 4 O at 2.14–2.51 Å
   O (0.667, 0.333, 0.611): 3 Ga at 1.96 Å, 1 Ag at 2.14 Å
   O (0.333, 0.667, 0.391): 3 Ga at 2.02 Å, 3 Ag at 2.51 Å

4) P6_3/mmc, 47.2 Å³ per formula unit, energy above the lowest 0.0 kJ/mol; a = 2.977 Å, c = 12.305 Å
   Ga (0.000, 0.000, 0.000): 6 O at 1.99 Å
   Ag (0.667, 0.333, 0.750): 2 O at 2.08 Å
   O (0.333, 0.667, 0.419): 3 Ga at 1.99 Å, 1 Ag at 2.08 Å


# Polymorphs of AgGaSe2 (±0.6 kcal/mol)

1) P-4m2, 96.9 Å³ per formula unit, relative energy 3.1 kcal/mol; a = 3.917 Å, c = 6.313 Å
   Ga (0.500, 0.500, 0.000): 4 Se at 2.42 Å
   Ag (0.000, 0.000, 0.500): 4 Se at 2.62 Å
   Se (0.000, 0.500, 0.775): 2 Ga at 2.42 Å, 2 Ag at 2.62 Å
2) I-42d, 96.9 Å³ per formula unit, relative energy 0.0 kcal/mol; a = 5.964 Å, c = 10.897 Å
   Ga (0.000, 0.000, 0.500): 4 Se at 2.40 Å
   Ag (0.500, 0.000, 0.750): 4 Se at 2.63 Å
   Se (0.219, 0.250, 0.625): 2 Ga at 2.40 Å, 2 Ag at 2.63 Å